Relaxed crystal structures (computed, from a machine-learned potential, ±0.05 eV/atom)

TbWB4
Space group Pbam (No. 55), 24 atoms in the conventional cell
Cell: a = 6.025 Å, b = 11.650 Å, c = 3.604 Å
Tb ×4 at 0.6267 0.3501 0.5000; neighbours 14 B at 2.67–2.81 Å, 4 W at 3.09–3.13 Å, 5 Tb at 3.60–3.81 Å
B ×4 at 0.7867 0.1861 0.0000; neighbours 3 B at 1.81–1.88 Å, 2 W at 2.35 Å, 4 Tb at 2.76–2.80 Å
B ×4 at 0.8659 0.0320 0.0000; neighbours 3 B at 1.77–1.86 Å, 2 W at 2.38 Å, 4 Tb at 2.76–2.78 Å
B ×4 at 0.8855 0.4527 0.0000; neighbours 3 B at 1.77–1.78 Å, 4 W at 2.37 Å, 2 Tb at 2.67 Å
B ×4 at 0.9756 0.3069 0.0000; neighbours 3 B at 1.78–1.88 Å, 2 W at 2.39 Å, 4 Tb at 2.72–2.81 Å
W ×4 at 0.6299 0.0844 0.5000; neighbours 10 B at 2.35–2.39 Å, 3 W at 2.51–3.60 Å, 4 Tb at 3.09–3.13 Å
Volume 63.2 Å³ per formula unit, formation energy -0.617 eV/atom

TcB
Space group F-43m (No. 216), 8 atoms in the conventional cell
Cell: a = 4.711 Å
Tc ×4 at 0.5000 0.0000 0.0000; neighbours 4 B at 2.04 Å, 12 Tc at 3.33 Å
B ×4 at 0.2500 0.2500 0.2500; neighbours 4 Tc at 2.04 Å
Volume 26.1 Å³ per formula unit, formation energy 0.840 eV/atom

Tc3B
Space group Cmcm (No. 63), 16 atoms in the conventional cell
Cell: a = 2.900 Å, b = 9.207 Å, c = 7.191 Å
Tc ×8 at 0.0000 0.1348 0.9390; neighbours 3 B at 2.23–2.50 Å, 11 Tc at 2.63–3.01 Å
Tc ×4 at 0.0000 0.4262 0.7500; neighbours 2 B at 2.21 Å, 12 Tc at 2.72–3.01 Å
B ×4 at 0.5000 0.2444 0.7500; neighbours 8 Tc at 2.21–2.50 Å
Volume 48.0 Å³ per formula unit, formation energy -0.282 eV/atom

Relaxed crystal structures (±1.2 kcal/mol per atom)

TcB2
Space group P6_3/mmc (No. 194), 6 atoms in the conventional cell
Cell: a = 2.882 Å, c = 7.438 Å
Tc ×2; neighbours 8 B at 2.22–2.24 Å, 6 Tc at 2.88 Å
B ×4; neighbours 3 B at 1.81 Å, 4 Tc at 2.22–2.24 Å
Volume 26.7 Å³ per formula unit, formation energy -29 kcal/mol
Same arrangement of atoms: ReB2

TcB
Space group P6_3/mmc (No. 194), 4 atoms in the conventional cell
Cell: a = 3.612 Å, c = 4.280 Å
Tc ×2; neighbours 5 B at 2.09–2.14 Å, 12 Tc at 2.99–3.61 Å
B ×2; neighbours 5 Tc at 2.09–2.14 Å
Volume 24.2 Å³ per formula unit, formation energy 2 kcal/mol
Same arrangement of atoms: ScC, NbC

TcB
Space group Fm-3m (No. 225), 8 atoms in the conventional cell
Cell: a = 4.376 Å
Tc ×4; neighbours 6 B at 2.19 Å, 12 Tc at 3.09 Å
B ×4; neighbours 6 Tc at 2.19 Å
Volume 20.9 Å³ per formula unit, formation energy 0 kcal/mol
Same arrangement of atoms: UTe, GdP, ZrC, RuC

TcB
Space group P-6m2 (No. 187), 2 atoms in the conventional cell
Cell: a = 2.857 Å, c = 2.930 Å
Tc ×1; neighbours 6 B at 2.21 Å, 8 Tc at 2.86–2.93 Å
B ×1; neighbours 6 Tc at 2.21 Å
Volume 20.7 Å³ per formula unit, formation energy -12 kcal/mol
Same arrangement of atoms: ReC, WN